Crystal structures (computed, from a machine-learned potential, ±0.05 eV per atom)

CuGaTe2
Space group P4/mmm (No. 123), 4 atoms in the conventional cell
Cell: a = 3.978 Å, c = 5.602 Å
Ga ×1 at 0.0000 0.0000 0.5000
Cu ×1 at 0.5000 0.5000 0.0000
Te ×1 at 0.5000 0.5000 0.5000
Te ×1 at 0.0000 0.0000 0.0000
Volume 88.6 Å³ per formula unit, formation energy -0.63 eV per formula unit

LiNbPO5
Space group Cc (No. 9), 64 atoms in the conventional cell
Cell: a = 14.288 Å, b = 5.430 Å, c = 10.334 Å, β = 113.21 °
Li ×4 at 0.6767 0.7525 0.7804
Li ×4 at 0.9117 0.7510 0.7425
Nb ×4 at 0.5204 0.0648 0.5071
Nb ×4 at 0.7706 0.2540 0.7520
P ×4 at 0.8852 0.0788 0.5370
P ×4 at 0.6365 0.4482 0.9570
O ×4 at 0.6902 0.5473 0.6190
O ×4 at 0.8165 0.0426 0.6178
O ×4 at 0.9388 0.3254 0.5769
O ×4 at 0.8918 0.4264 0.8215
O ×4 at 0.9588 0.8586 0.5817
O ×4 at 0.6381 0.0519 0.6691
O ×4 at 0.8229 0.9314 0.8761
O ×4 at 0.7134 0.4166 0.8891
O ×4 at 0.5550 0.2472 0.9103
O ×4 at 0.5883 0.7021 0.9050
Volume 92.1 Å³ per formula unit, formation energy -21.03 eV per formula unit

MnIr2Al
Space group P4/mmm (No. 123), 4 atoms in the conventional cell
Cell: a = 3.000 Å, c = 6.060 Å
Mn ×1 at 0.0000 0.0000 0.5000
Al ×1 at 0.0000 0.0000 0.0000
Ir ×2 at 0.5000 0.5000 0.2414
Volume 54.5 Å³ per formula unit, formation energy -2.49 eV per formula unit

Ce2Mn22C3
Space group C2/m (No. 12), 54 atoms in the conventional cell
Cell: a = 12.195 Å, b = 10.087 Å, c = 6.624 Å, β = 122.60 °
Ce ×4 at 0.7452 0.5000 0.6182
Mn ×2 at 0.5000 0.0000 0.5000
Mn ×4 at 0.7500 0.2500 0.0000
Mn ×2 at 0.0000 0.0000 0.0000
Mn ×4 at 0.7529 0.0000 0.8776
Mn ×8 at 0.9550 0.1312 0.2633
Mn ×8 at 0.3787 0.2026 0.4353
Mn ×8 at 0.5461 0.1220 0.8614
Mn ×8 at 0.1204 0.2074 0.1803
C ×4 at 0.7500 0.2500 0.5000
C ×2 at 0.0000 0.0000 0.5000
Volume 343.2 Å³ per formula unit, formation energy -2.19 eV per formula unit

Ca2Ti2O5
Space group P2_1/c (No. 14), 36 atoms in the conventional cell
Cell: a = 7.498 Å, b = 7.677 Å, c = 10.690 Å, β = 134.04 °
Ca ×4 at 0.9980 0.2406 0.2617
Ca ×4 at 0.5092 0.7538 0.7392
Ti ×2 at 0.5000 0.5000 0.5000
Ti ×2 at 0.5000 0.5000 0.0000
Ti ×2 at 0.0000 0.5000 0.0000
Ti ×2 at 0.0000 0.5000 0.5000
O ×4 at 0.0686 0.7459 0.5416
O ×4 at 0.5679 0.2454 0.0278
O ×4 at 0.2861 0.0382 0.5367
O ×4 at 0.7815 0.9626 0.7540
O ×4 at 0.7838 0.9634 0.2452
Volume 110.6 Å³ per formula unit, formation energy -28.61 eV per formula unit

Mg6NiCu
Space group Cmmm (No. 65), 16 atoms in the conventional cell
Cell: a = 7.943 Å, b = 8.299 Å, c = 4.443 Å
Mg ×4 at 0.2500 0.7500 0.0000
Mg ×4 at 0.3027 0.0000 0.5000
Mg ×4 at 0.0000 0.8094 0.5000
Cu ×2 at 0.0000 0.5000 0.0000
Ni ×2 at 0.0000 0.0000 0.0000
Volume 146.4 Å³ per formula unit, formation energy 0.13 eV per formula unit


Crystal structure (±0.03 eV per atom)

### V2SiO4
Space group Fd-3m (No. 227), 56 atoms in the conventional cell, origin choice 2
Cell: a = 8.189 Å
V ×16 at 0.2500 0.5000 0.2500
Si ×8 at 0.6250 0.6250 0.1250
O ×32 at 0.2409 0.2409 0.2409
Volume 68.7 Å³ per formula unit, formation energy -18.27 eV per formula unit